Relaxed crystal structures (calculated, ±3 kJ/mol per atom)

Li2MnV3O8
Space group P2_12_12_1 (No. 19), 56 atoms in the conventional cell
Cell: a = 8.008 Å, b = 8.315 Å, c = 8.518 Å
Li ×4; neighbours 4 O at 1.96 Å
Li ×4; neighbours 4 O at 1.95–2.00 Å
Mn ×4; neighbours 6 O at 1.92–2.19 Å
V ×4; neighbours 6 O at 1.95–2.08 Å, 1 V at 2.81 Å
V ×4; neighbours 6 O at 1.78–2.02 Å
V ×4; neighbours 6 O at 1.77–2.03 Å, 1 V at 2.81 Å
O ×4; neighbours 2 V at 1.77–2.08 Å, 1 Li at 1.95 Å, 1 Mn at 2.17 Å
O ×4; neighbours 1 Mn at 1.96 Å, 2 V at 1.96–2.01 Å, 1 Li at 2.00 Å
O ×4; neighbours 3 V at 1.94–2.02 Å, 1 Li at 1.95 Å
O ×4; neighbours 1 Mn at 1.92 Å, 1 Li at 1.98 Å, 2 V at 1.99–2.03 Å
O ×4; neighbours 1 Mn at 1.93 Å, 2 V at 1.95–2.00 Å, 1 Li at 1.96 Å
O ×4; neighbours 3 V at 1.97–1.99 Å, 1 Li at 1.98 Å
O ×4; neighbours 2 V at 1.78–2.03 Å, 1 Li at 1.96 Å, 1 Mn at 2.19 Å
O ×4; neighbours 1 Mn at 1.95 Å, 2 V at 1.96–1.98 Å, 1 Li at 1.97 Å
Volume 141.8 Å³ per formula unit, formation energy −3273 kJ/mol

Li4Mn2V3O12
Space group P2_1/c (No. 14), 84 atoms in the conventional cell
Cell: a = 8.900 Å, b = 9.179 Å, c = 14.893 Å, β = 125.38 °
Li ×4; neighbours 4 O at 1.94–2.02 Å
Li ×4; neighbours 4 O at 1.94–2.01 Å
Li ×4; neighbours 4 O at 1.96–2.24 Å
Li ×4; neighbours 4 O at 1.92–2.05 Å
Mn ×4; neighbours 6 O at 1.88–2.30 Å
Mn ×4; neighbours 6 O at 2.09–2.31 Å
V ×4; neighbours 4 O at 1.68–1.75 Å
V ×4; neighbours 4 O at 1.69–1.75 Å
V ×4; neighbours 4 O at 1.68–1.76 Å
O ×4; neighbours 1 V at 1.68 Å, 1 Li at 1.96 Å, 1 Mn at 2.26 Å
O ×4; neighbours 1 V at 1.68 Å, 1 Li at 1.96 Å, 1 Mn at 2.30 Å
O ×4; neighbours 1 V at 1.69 Å, 1 Li at 2.01 Å, 1 Mn at 2.12 Å
O ×4; neighbours 1 V at 1.71 Å, 2 Li at 1.96–2.05 Å, 1 Mn at 2.31 Å
O ×4; neighbours 1 V at 1.75 Å, 1 Mn at 1.88 Å, 1 Li at 1.94 Å
O ×4; neighbours 1 V at 1.73 Å, 1 Mn at 1.92 Å, 1 Li at 2.02 Å
O ×4; neighbours 1 V at 1.69 Å, 1 Mn at 2.12 Å, 2 Li at 2.18–2.24 Å
O ×4; neighbours 1 V at 1.73 Å, 2 Li at 1.94–2.04 Å, 1 Mn at 2.13 Å
O ×4; neighbours 1 V at 1.69 Å, 1 Li at 1.92 Å, 1 Mn at 2.09 Å
O ×4; neighbours 1 V at 1.74 Å, 2 Li at 1.96–1.98 Å, 1 Mn at 2.12 Å
O ×4; neighbours 1 V at 1.75 Å, 1 Li at 1.94 Å, 1 Mn at 1.95 Å
O ×4; neighbours 1 V at 1.76 Å, 1 Mn at 1.91 Å, 1 Li at 2.01 Å
Volume 248.0 Å³ per formula unit, formation energy −4783 kJ/mol

Li2Mn3VO8
Space group P2_1 (No. 4), 56 atoms in the conventional cell
Cell: a = 8.209 Å, b = 8.182 Å, c = 8.380 Å, β = 90.53 °
Li ×2; neighbours 4 O at 1.94–1.99 Å
Li ×2; neighbours 4 O at 1.91–1.99 Å
Li ×2; neighbours 4 O at 1.96–1.99 Å
Li ×2; neighbours 4 O at 1.94–1.99 Å
Mn ×2; neighbours 6 O at 1.91–2.21 Å
Mn ×2; neighbours 6 O at 1.88–2.22 Å
Mn ×2; neighbours 6 O at 1.85–1.94 Å
Mn ×2; neighbours 6 O at 1.89–2.23 Å
Mn ×2; neighbours 6 O at 1.92–2.18 Å
Mn ×2; neighbours 6 O at 1.85–1.94 Å
V ×2; neighbours 6 O at 1.71–2.09 Å
V ×2; neighbours 6 O at 1.72–2.05 Å
O ×2; neighbours 2 Mn at 1.91–1.94 Å, 1 Li at 1.99 Å, 1 V at 2.03 Å
O ×2; neighbours 1 V at 1.71 Å, 1 Li at 1.96 Å, 2 Mn at 2.21 Å
O ×2; neighbours 3 Mn at 1.92–1.97 Å, 1 Li at 1.99 Å
O ×2; neighbours 2 Mn at 1.91–1.96 Å, 1 V at 1.98 Å, 1 Li at 1.98 Å
O ×2; neighbours 2 Mn at 1.92–1.96 Å, 1 Li at 1.97 Å, 1 V at 1.98 Å
O ×2; neighbours 3 Mn at 1.88–2.10 Å, 1 Li at 1.97 Å
O ×2; neighbours 2 Mn at 1.85–2.18 Å, 1 V at 1.93 Å, 1 Li at 1.94 Å
O ×2; neighbours 2 Mn at 1.90–1.94 Å, 1 Li at 1.99 Å, 1 V at 2.09 Å
O ×2; neighbours 2 Mn at 1.94 Å, 1 Li at 1.97 Å, 1 V at 2.01 Å
O ×2; neighbours 1 V at 1.72 Å, 1 Li at 1.94 Å, 2 Mn at 2.18–2.23 Å
O ×2; neighbours 3 Mn at 1.94 Å, 1 Li at 1.99 Å
O ×2; neighbours 2 Mn at 1.89–1.96 Å, 1 V at 1.98 Å, 1 Li at 1.99 Å
O ×2; neighbours 2 Mn at 1.90–1.95 Å, 1 V at 1.97 Å, 1 Li at 1.98 Å
O ×2; neighbours 3 Mn at 1.90–2.12 Å, 1 Li at 1.97 Å
O ×2; neighbours 2 Mn at 1.85–2.16 Å, 1 Li at 1.91 Å, 1 V at 1.95 Å
O ×2; neighbours 2 Mn at 1.91–1.98 Å, 1 Li at 1.97 Å, 1 V at 2.05 Å
Volume 140.7 Å³ per formula unit, formation energy −2980 kJ/mol

Li2MnV2O6
Space group P-1 (No. 2), 22 atoms in the conventional cell
Cell: a = 5.793 Å, b = 6.314 Å, c = 6.779 Å, α = 96.20 °, β = 103.39 °, γ = 113.69 °
Li ×2; neighbours 6 O at 2.00–2.37 Å
Li ×2; neighbours 6 O at 1.99–2.33 Å
Mn ×1; neighbours 6 O at 1.93–2.20 Å
Mn ×1; neighbours 6 O at 1.92–2.24 Å
V ×2; neighbours 6 O at 1.85–2.07 Å
V ×2; neighbours 6 O at 1.93–2.09 Å
O ×2; neighbours 1 V at 1.92 Å, 2 Mn at 1.92–2.20 Å, 2 Li at 2.00–2.04 Å
O ×2; neighbours 2 Mn at 1.93–1.96 Å, 3 Li at 2.09–2.33 Å, 1 V at 2.09 Å
O ×2; neighbours 3 V at 1.97–2.00 Å, 2 Li at 2.10–2.25 Å
O ×2; neighbours 3 V at 1.85–2.07 Å, 2 Li at 2.12–2.37 Å
O ×2; neighbours 2 V at 1.93–2.01 Å, 1 Mn at 1.93 Å, 1 Li at 1.99 Å
O ×2; neighbours 2 V at 1.86–1.99 Å, 2 Li at 2.01–2.09 Å, 1 Mn at 2.24 Å
Volume 107.6 Å³ per formula unit, formation energy −2506 kJ/mol

Li3MnV4O12
Space group P1 (No. 1), 20 atoms in the conventional cell
Cell: a = 4.925 Å, b = 5.312 Å, c = 7.279 Å, α = 95.22 °, β = 90.97 °, γ = 90.25 °
Li ×1; neighbours 6 O at 1.97–2.18 Å
Li ×1; neighbours 6 O at 1.99–2.18 Å
Li ×1; neighbours 6 O at 1.97–2.29 Å
Mn ×1; neighbours 6 O at 1.92–2.17 Å
V ×1; neighbours 6 O at 1.69–2.20 Å
V ×1; neighbours 6 O at 1.70–2.09 Å
V ×1; neighbours 6 O at 1.69–2.28 Å
V ×1; neighbours 6 O at 1.67–2.13 Å
O ×1; neighbours 2 V at 1.90–2.11 Å, 1 Mn at 1.94 Å, 1 Li at 1.97 Å
O ×1; neighbours 2 V at 1.69–2.12 Å, 2 Li at 2.02–2.15 Å
O ×1; neighbours 2 V at 1.69–2.13 Å, 2 Li at 2.02–2.13 Å
O ×1; neighbours 2 V at 1.79–2.01 Å, 1 Li at 2.08 Å, 1 Mn at 2.13 Å
O ×1; neighbours 2 V at 1.73–2.07 Å, 2 Li at 1.99–2.10 Å
O ×1; neighbours 2 V at 1.70–2.09 Å, 2 Li at 2.01–2.18 Å
O ×1; neighbours 2 V at 1.90–2.07 Å, 1 Mn at 1.93 Å, 1 Li at 2.23 Å
O ×1; neighbours 2 V at 1.92–2.13 Å, 1 Mn at 1.92 Å, 1 Li at 2.18 Å
O ×1; neighbours 2 V at 1.93–2.00 Å, 1 Mn at 1.94 Å, 1 Li at 2.10 Å
O ×1; neighbours 2 V at 1.67–2.20 Å, 2 Li at 1.97–2.18 Å
O ×1; neighbours 2 V at 1.70–2.28 Å, 1 Li at 1.97 Å, 1 Mn at 2.17 Å
O ×1; neighbours 2 V at 1.70–2.09 Å, 2 Li at 1.98–2.29 Å
Volume 189.6 Å³ per formula unit, formation energy −4602 kJ/mol

Li2MnV3O8
Space group Cc (No. 9), 56 atoms in the conventional cell
Cell: a = 10.070 Å, b = 5.795 Å, c = 10.076 Å, β = 109.23 °
Li ×4; neighbours 4 O at 1.94–1.97 Å
Li ×4; neighbours 4 O at 1.94–1.96 Å
Mn ×4; neighbours 6 O at 1.91–1.93 Å
V ×4; neighbours 6 O at 1.95–2.02 Å
V ×4; neighbours 6 O at 1.89–1.99 Å, 1 V at 2.87 Å
V ×4; neighbours 6 O at 1.97–2.02 Å, 1 V at 2.87 Å
O ×4; neighbours 3 V at 1.92–1.97 Å, 1 Li at 1.94 Å
O ×4; neighbours 3 V at 1.89–1.99 Å, 1 Li at 1.94 Å
O ×4; neighbours 1 Mn at 1.92 Å, 1 Li at 1.96 Å, 2 V at 1.96–2.02 Å
O ×4; neighbours 1 Mn at 1.91 Å, 1 Li at 1.94 Å, 2 V at 1.95–2.02 Å
O ×4; neighbours 1 Mn at 1.93 Å, 1 Li at 1.97 Å, 2 V at 1.97–1.99 Å
O ×4; neighbours 1 Mn at 1.92 Å, 2 V at 1.94–2.02 Å, 1 Li at 1.95 Å
O ×4; neighbours 1 Mn at 1.93 Å, 1 Li at 1.96 Å, 2 V at 1.97 Å
O ×4; neighbours 1 Mn at 1.92 Å, 1 Li at 1.96 Å, 2 V at 1.96–2.02 Å
Volume 138.8 Å³ per formula unit, formation energy −3262 kJ/mol

Li5Mn3V2O10
Space group P-1 (No. 2), 20 atoms in the conventional cell
Cell: a = 5.116 Å, b = 5.158 Å, c = 7.700 Å, α = 107.85 °, β = 100.45 °, γ = 101.93 °
Li ×1; neighbours 6 O at 1.99–2.28 Å
Li ×2; neighbours 6 O at 2.02–2.23 Å
Li ×2; neighbours 6 O at 2.03–2.40 Å
Mn ×1; neighbours 6 O at 1.92–2.29 Å
Mn ×2; neighbours 6 O at 2.10–2.19 Å
V ×2; neighbours 6 O at 1.76–2.09 Å, 1 V at 2.82 Å
O ×2; neighbours 1 V at 1.99 Å, 2 Li at 2.02 Å, 3 Mn at 2.10–2.29 Å
O ×2; neighbours 3 Mn at 1.92–2.19 Å, 1 V at 2.09 Å, 2 Li at 2.15–2.40 Å
O ×2; neighbours 2 V at 1.89–2.00 Å, 4 Li at 1.99–2.23 Å
O ×2; neighbours 2 Mn at 1.94–2.13 Å, 1 V at 2.05 Å, 3 Li at 2.09–2.28 Å
O ×2; neighbours 1 V at 1.76 Å, 4 Li at 2.12–2.22 Å, 1 Mn at 2.16 Å
Volume 182.6 Å³ per formula unit, formation energy −4480 kJ/mol

LiMn2V4O8
Space group R-3m (No. 166), 45 atoms in the conventional cell
Cell: a = 5.853 Å, c = 15.790 Å
Li ×3; neighbours 6 O at 2.12 Å
Mn ×6; neighbours 4 O at 1.94–2.07 Å
V ×9; neighbours 6 O at 1.98–2.04 Å
V ×3; neighbours 6 O at 2.17 Å
O ×18; neighbours 3 V at 2.04–2.17 Å, 1 Mn at 2.07 Å, 1 Li at 2.12 Å
O ×6; neighbours 1 Mn at 1.94 Å, 3 V at 1.98 Å
Volume 156.2 Å³ per formula unit, formation energy −3332 kJ/mol